# Crystal structures of RhSbO4 (computed, from a machine-learned potential, ±7 meV/atom)

a) Cmmm, 65.5 Å³ per formula unit, energy above the lowest 36 meV/atom
   Sb: 6 O at 1.94–2.01 Å
   Rh: 6 O at 2.01 Å
   O: 1 Sb at 1.94 Å, 2 Rh at 2.01 Å
   O: 2 Sb at 2.01 Å, 1 Rh at 2.01 Å
b) I4_1md, 65.7 Å³ per formula unit, energy above the lowest 0 meV/atom
   Sb: 6 O at 1.95–2.00 Å
   Rh: 6 O at 2.00–2.04 Å
   O: 2 Sb at 1.98–2.00 Å, 1 Rh at 2.04 Å
   O: 1 Sb at 1.95 Å, 2 Rh at 2.00 Å


# Crystal structures of RhSe2 (±0.5 kcal/mol)

a) Pnma, 57.0 Å³ per formula unit, relative energy 0.0 kcal/mol
   Rh: 6 Se at 2.45–2.50 Å
   Rh: 6 Se at 2.40–2.48 Å
   Se: 3 Rh at 2.45–2.48 Å, 1 Se at 2.47 Å
   Se: 3 Rh at 2.40–2.45 Å, 1 Se at 2.47 Å
   Se: 3 Rh at 2.45–2.48 Å
   Se: 3 Rh at 2.48–2.50 Å

b) Pa-3, 53.8 Å³ per formula unit, relative energy 2.9 kcal/mol
   Rh: 6 Se at 2.49 Å
   Se: 3 Rh at 2.49 Å, 1 Se at 2.52 Å


# Crystal structures of RhSn2 (±1.9 kJ/mol)

1) P-1, 61.3 Å³ per formula unit, relative energy 37.2 kJ/mol
   Sn: 4 Rh at 2.76 Å, 6 Sn at 2.84–3.20 Å
   Sn: 4 Rh at 2.75 Å, 6 Sn at 2.84–3.20 Å
   Sn: 4 Rh at 2.75 Å, 6 Sn at 2.84–3.20 Å
   Rh: 8 Sn at 2.75 Å, 4 Rh at 3.18–3.21 Å
   Rh: 8 Sn at 2.76 Å, 4 Rh at 3.18–3.20 Å

2) I4/mcm, 57.4 Å³ per formula unit, relative energy 3.3 kJ/mol
   Sn: 4 Rh at 2.78 Å, 7 Sn at 2.91–3.38 Å
   Rh: 8 Sn at 2.78 Å, 2 Rh at 2.83 Å

3) Cmce, 59.6 Å³ per formula unit, relative energy 0.0 kJ/mol
   Sn: 4 Rh at 2.75 Å, 7 Sn at 2.87–3.32 Å
   Sn: 4 Rh at 2.72–2.75 Å, 6 Sn at 3.13–3.15 Å
   Rh: 8 Sn at 2.72–2.75 Å, 1 Rh at 2.88 Å


# Crystal structures of RhSn4 (±3 kJ/mol)

A) I4_1/acd, 111.8 Å³ per formula unit, relative energy 5.2 kJ/mol; a = 6.258 Å, c = 22.829 Å; origin choice 2
   Sn (0.325, 0.075, 0.189): 2 Rh at 2.73 Å, 7 Sn at 2.96–3.27 Å
   Rh (0.500, 0.750, 0.125): 8 Sn at 2.73 Å
B) P3_121, 112.4 Å³ per formula unit, relative energy 0.0 kJ/mol; a = 6.740 Å, c = 8.575 Å
   Sn (0.236, 0.500, 0.931): 2 Rh at 2.70–2.72 Å, 7 Sn at 2.97–3.32 Å
   Sn (0.631, 0.000, 0.833): 2 Rh at 2.72 Å, 5 Sn at 2.97–3.19 Å
   Sn (0.091, 0.000, 0.833): 2 Rh at 2.85 Å, 7 Sn at 3.05–3.13 Å
   Rh (0.311, 0.000, 0.333): 8 Sn at 2.70–2.85 Å


# Crystal structures of RhTe2 (±0.5 kcal/mol)

a) P-3m1, 69.9 Å³ per formula unit, relative energy 2.5 kcal/mol
   Te: 3 Rh at 2.63 Å
   Rh: 6 Te at 2.63 Å

b) Pa-3, 66.4 Å³ per formula unit, relative energy 0.0 kcal/mol
   Te: 3 Rh at 2.65 Å, 1 Te at 2.93 Å
   Rh: 6 Te at 2.65 Å


# Crystal structures of RhVO4 (±7 meV/atom)

a) Cmm2, 60.7 Å³ per formula unit, energy above the lowest 14 meV/atom
   V: 6 O at 1.73–2.23 Å
   Rh: 6 O at 1.98 Å
   O: 1 V at 1.84 Å, 2 Rh at 1.99 Å
   O: 2 V at 1.73–2.23 Å, 1 Rh at 1.98 Å
b) I4_1md, 60.3 Å³ per formula unit, energy above the lowest 0 meV/atom
   V: 6 O at 1.80–2.01 Å
   Rh: 6 O at 1.94–2.01 Å
   O: 2 V at 1.87–2.01 Å, 1 Rh at 1.99 Å
   O: 1 V at 1.80 Å, 2 Rh at 1.94–2.01 Å